# Polymorphs of Sn2S3O12 (computed, machine-learned potential, ±3 kcal/mol)

A) P2_1/c, 232.8 Å³ per formula unit, relative energy 3.2 kcal/mol
   Sn: 6 to 7 O at 2.00–2.92 Å
   S: 4 O at 1.43–1.51 Å
   O: 1 S at 1.43–1.51 Å, 1 to 2 Sn at 2.00–2.92 Å

B) Pbca, 228.4 Å³ per formula unit, relative energy 3.1 kcal/mol
   Sn: 6 O at 1.99–2.89 Å
   S: 4 O at 1.42–1.52 Å
   O: 1 S at 1.42–1.52 Å, 1 Sn at 1.99–2.89 Å

C) P2_1/c, 227.6 Å³ per formula unit, relative energy 0.0 kcal/mol
   Sn: 6 O at 2.02–2.76 Å
   S: 4 O at 1.43–1.52 Å
   O: 1 S at 1.43–1.52 Å, 1 Sn at 2.02–2.76 Å

D) P2_1/c, 236.2 Å³ per formula unit, relative energy 4.2 kcal/mol
   Sn: 6 O at 2.00–2.75 Å
   S: 4 O at 1.43–1.51 Å
   O: 1 S at 1.43–1.51 Å, 1 Sn at 2.00–2.75 Å

---

# Polymorphs of Sn2SbS2I3 (±5 kJ/mol)

A) Cmc2_1, 248.2 Å³ per formula unit, energy above the lowest 0.0 kJ/mol; a = 4.232 Å, b = 14.199 Å, c = 16.524 Å
   Sn: 3 S at 2.57–2.86 Å, 2 to 5 I at 3.10–3.77 Å
   Sb: 1 S at 2.43 Å, 4 I at 3.01–3.11 Å
   S: 0 to 1 Sb at 2.43 Å, 3 Sn at 2.57–2.86 Å
   I: 0 to 2 Sb at 3.01–3.11 Å, 1 to 4 Sn at 3.10–3.77 Å

B) P1, 248.2 Å³ per formula unit, energy above the lowest 0.0 kJ/mol; a = 4.229 Å, b = 7.400 Å, c = 16.549 Å, α = 90.0 °, β = 89.9 °, γ = 73.4 °
   Sn: 3 S at 2.57–2.87 Å, 2 to 5 I at 3.10–3.77 Å
   Sb: 1 S at 2.43 Å, 4 I at 2.98–3.14 Å
   S: 0 to 1 Sb at 2.43 Å, 3 Sn at 2.57–2.87 Å
   I: 0 to 2 Sb at 2.98–3.14 Å, 1 to 4 Sn at 3.10–3.77 Å

---

# Polymorphs of Sn3Bi (±3 kJ/mol)

a) Fm-3m, 108.8 Å³ per formula unit, relative energy 0.9 kJ/mol; a = 7.579 Å
   Sn (0.500, 0.500, 0.000): 8 Sn at 3.28 Å
   Sn (0.250, 0.250, 0.250): 4 Bi at 3.28 Å, 4 Sn at 3.28 Å
   Bi (0.500, 0.000, 0.000): 8 Sn at 3.28 Å

b) I4/mmm, 110.5 Å³ per formula unit, relative energy 0.8 kJ/mol; a = 4.686 Å, c = 10.062 Å
   Sn (0.000, 0.000, 0.500): 4 Bi at 3.31 Å, 8 Sn at 3.44 Å
   Sn (0.500, 0.000, 0.250): 8 Sn at 3.31–3.44 Å, 4 Bi at 3.44 Å
   Bi (0.000, 0.000, 0.000): 12 Sn at 3.31–3.44 Å

c) Pm-3m, 110.7 Å³ per formula unit, relative energy 0.0 kJ/mol; a = 4.801 Å
   Sn (0.000, 0.500, 0.500): 8 Sn at 3.39 Å, 4 Bi at 3.39 Å
   Bi (0.000, 0.000, 0.000): 12 Sn at 3.39 Å